Mixtures of solids and their lowest-energy products at 0 K (calculated)

CoCl2 + AsCl5: no products of lower energy found

2 SrI2 + TlI = TlSr2I5
Formation energies (eV): SrI2 -5.885; TlI -1.280; TlSr2I5 -13.121.
ΔE = 1×(-13.121) − 2×(-5.885) − 1×(-1.280) ≈ -0.07 ± 0.06 eV

NdF3 + SnF4: no products of lower energy found


CoCl2 + Cu: no products of lower energy found

NaF + Cu: no products of lower energy found

LuCl3 + PdCl2: no products of lower energy found

XeF6 + 3 Mg -> Xe + 3 MgF2
Formation energies (kJ/mol): XeF6 -335.3; Mg 0.0; Xe 0.0; MgF2 -1127.3.
ΔE = 1×(0.0) + 3×(-1127.3) − 1×(-335.3) − 3×(0.0) ≈ -3047 ± 19 kJ/mol

2 MnSe + 7 Pt -> 2 MnPt3 + PtSe2
Formation energies (kJ/mol): MnSe -184.8; Pt 0.0; MnPt3 -172.5; PtSe2 -113.5.
ΔE = 2×(-172.5) + 1×(-113.5) − 2×(-184.8) − 7×(0.0) ≈ -89 ± 40 kJ/mol

CuCl2 + CoCl2: no products of lower energy found

4 AsF5 + 5 Th -> 4 As + 5 ThF4
Formation energies (kJ/mol): AsF5 -1275.8; Th 0.0; As 0.0; ThF4 -2114.5.
ΔE = 4×(0.0) + 5×(-2114.5) − 4×(-1275.8) − 5×(0.0) ≈ -5469 ± 60 kJ/mol

TcF4 + CF4: no products of lower energy found

NbBr5 + CsBr: no products of lower energy found

Sb2O3 + ReO2: no products of lower energy found